Crystal structure (calculated, machine-learned potential, ±0.05 eV per atom)

### Cd2Si5N8
Space group Pbca (No. 61), 120 atoms in the conventional cell
Cell: a = 9.557 Å, b = 13.466 Å, c = 10.553 Å
Cd ×8 at 0.8607 0.0014 0.3935
Cd ×8 at 0.9550 0.0815 0.1119
Si ×8 at 0.7832 0.8510 0.0966
Si ×8 at 0.7726 0.7251 0.3300
Si ×8 at 0.0393 0.8458 0.2462
Si ×8 at 0.0089 0.7855 0.5164
Si ×8 at 0.8386 0.9553 0.6642
N ×8 at 0.7231 0.0250 0.5716
N ×8 at 0.9427 0.8950 0.5581
N ×8 at 0.7328 0.8838 0.7577
N ×8 at 0.0555 0.9708 0.2421
N ×8 at 0.8790 0.6993 0.4665
N ×8 at 0.1162 0.7800 0.1217
N ×8 at 0.8629 0.8127 0.2384
N ×8 at 0.1159 0.8024 0.3857
Volume 169.8 Å³ per formula unit, formation energy −13.07 eV per formula unit